## Crystal structures of Pt2Al3 (computed, ±3 kJ/mol)

1) P-3m1, 78.7 Å³ per formula unit, relative energy 0.0 kJ/mol; a = 4.195 Å, c = 5.164 Å
   Al (0.000, 0.000, 0.000): 6 Pt at 2.57 Å
   Al (0.333, 0.667, 0.646): 5 Pt at 2.49–2.67 Å, 3 Al at 2.85 Å
   Pt (0.333, 0.667, 0.164): 8 Al at 2.49–2.67 Å, 3 Pt at 2.95 Å
2) P-3m1, 79.3 Å³ per formula unit, relative energy 202.9 kJ/mol; a = 4.079 Å, c = 11.005 Å
   Al (0.333, 0.667, 0.333): 5 Pt at 2.52–2.76 Å, 6 Al at 2.64–2.98 Å
   Al (0.000, 0.000, 0.500): 6 Pt at 2.53 Å, 8 Al at 2.98–3.02 Å
   Al (0.000, 0.000, 0.000): 2 Al at 2.49 Å, 6 Pt at 2.60 Å
   Al (0.000, 0.000, 0.774): 5 Al at 2.49–3.02 Å, 6 Pt at 2.73–3.15 Å
   Pt (0.333, 0.667, 0.584): 10 Al at 2.52–3.15 Å, 3 Pt at 3.00 Å
   Pt (0.333, 0.667, 0.101): 7 Al at 2.56–2.73 Å, 3 Pt at 3.24 Å

---

## Relaxed crystal structures (±5 kJ/mol per atom)

Mg16PtAl12
Space group R3m (No. 160), 87 atoms in the conventional cell
Cell: a = 14.516 Å, c = 9.241 Å
Mg ×9 at 0.1622 0.5811 0.1480; neighbours 5 Al at 2.90–3.19 Å, 1 Pt at 2.91 Å, 6 Mg at 3.02–3.46 Å
Mg ×9 at 0.6064 0.8032 0.1208; neighbours 7 Mg at 2.95–3.06 Å, 5 Al at 3.03 Å
Mg ×9 at 0.7641 0.8821 0.8846; neighbours 4 Mg at 2.95–3.12 Å, 6 Al at 3.01–3.18 Å
Mg ×3 at 0.3333 0.6667 0.6556; neighbours 1 Pt at 2.59 Å, 9 Al at 3.00–3.20 Å, 3 Mg at 3.12 Å
Mg ×18 at 0.9760 0.3519 0.0329; neighbours 5 Al at 2.85–3.06 Å, 7 Mg at 3.01–3.46 Å
Al ×9 at 0.4611 0.7306 0.3818; neighbours 3 Al at 2.68–2.78 Å, 8 Mg at 2.90–3.03 Å
Al ×9 at 0.9269 0.4634 0.2763; neighbours 3 Al at 2.68–2.77 Å, 7 Mg at 2.91–3.19 Å
Al ×18 at 0.5155 0.6671 0.8516; neighbours 3 Al at 2.63–2.77 Å, 1 Pt at 2.76 Å, 7 Mg at 2.85–3.20 Å
Pt ×3 at 0.3333 0.6667 0.9362; neighbours 4 Mg at 2.59–2.91 Å, 6 Al at 2.76 Å
Volume 562.1 Å³ per formula unit, formation energy -215 kJ/mol

Mg17PtAl11
Space group Cm (No. 8), 58 atoms in the conventional cell
Cell: a = 10.402 Å, b = 14.671 Å, c = 8.980 Å, β = 124.81 °
Mg ×2 at 0.8869 0.5000 0.7143; neighbours 1 Pt at 2.81 Å, 4 Al at 2.97–3.21 Å, 8 Mg at 2.99–3.47 Å
Mg ×2 at 0.1869 0.5000 0.2952; neighbours 5 Al at 2.88–3.18 Å, 8 Mg at 3.02–3.46 Å
Mg ×2 at 0.4989 0.5000 0.3433; neighbours 7 Mg at 3.00–3.49 Å, 6 Al at 3.06–3.08 Å
Mg ×2 at 0.1533 0.5000 0.6568; neighbours 7 Mg at 3.02–3.49 Å, 6 Al at 3.04–3.13 Å
Mg ×2 at 0.5024 0.5000 0.9942; neighbours 1 Pt at 3.02 Å, 4 Mg at 3.04–3.16 Å, 11 Al at 3.08–3.23 Å
Mg ×4 at 0.9541 0.6368 0.9980; neighbours 4 Al at 2.87–3.00 Å, 7 Mg at 2.95–3.20 Å, 1 Pt at 3.06 Å
Mg ×4 at 0.6602 0.6529 0.6114; neighbours 4 Al at 2.83–3.24 Å, 1 Pt at 2.87 Å, 8 Mg at 2.99–3.38 Å
Mg ×4 at 0.0584 0.6586 0.4000; neighbours 5 Al at 2.86–3.22 Å, 7 Mg at 3.02–3.18 Å
Mg ×4 at 0.6718 0.6691 0.9942; neighbours 1 Pt at 2.94 Å, 5 Mg at 2.95–3.38 Å, 5 Al at 2.97–3.08 Å
Mg ×4 at 0.9837 0.6987 0.6836; neighbours 5 Al at 2.86–3.14 Å, 8 Mg at 3.02–3.49 Å
Mg ×4 at 0.3013 0.6983 0.3149; neighbours 5 Al at 2.90–3.15 Å, 8 Mg at 3.08–3.49 Å
Al ×2 at 0.8628 0.5000 0.1697; neighbours 1 Pt at 2.53 Å, 2 Al at 2.76 Å, 8 Mg at 2.88–3.13 Å
Al ×4 at 0.2226 0.5908 0.9992; neighbours 3 Al at 2.66–2.75 Å, 8 Mg at 2.87–3.23 Å
Al ×4 at 0.9170 0.0911 0.6392; neighbours 1 Pt at 2.65 Å, 2 Al at 2.67 Å, 8 Mg at 2.83–3.22 Å
Al ×4 at 0.7754 0.5928 0.3661; neighbours 3 Al at 2.69–2.76 Å, 8 Mg at 2.86–3.20 Å
Al ×4 at 0.0017 0.1836 0.1827; neighbours 3 Al at 2.69–2.75 Å, 8 Mg at 2.86–3.24 Å
Al ×4 at 0.8158 0.1844 0.8109; neighbours 3 Al at 2.68–2.75 Å, 8 Mg at 2.87–3.19 Å
Pt ×2 at 0.6842 0.5000 0.8262; neighbours 3 Al at 2.53–2.65 Å, 8 Mg at 2.81–3.06 Å
Volume 562.6 Å³ per formula unit, formation energy -295 kJ/mol

---

## Crystal structures of Pt2Al (±7 meV/atom)

1) Pnma, 42.9 Å³ per formula unit, relative energy 0 meV/atom
   Al: 10 Pt at 2.53–2.88 Å
   Pt: 5 Al at 2.53–2.88 Å, 8 Pt at 2.76–3.01 Å
   Pt: 5 Al at 2.56–2.85 Å, 8 Pt at 2.81–3.01 Å

2) Pmma, 43.0 Å³ per formula unit, relative energy 7 meV/atom
   Al: 12 Pt at 2.61–2.93 Å
   Al: 10 Pt at 2.58–2.80 Å, 2 Al at 2.98 Å
   Al: 8 Pt at 2.50–2.71 Å, 4 Al at 2.98 Å
   Pt: 5 Al at 2.57–2.84 Å, 7 Pt at 2.70–3.01 Å
   Pt: 4 Al at 2.67–2.70 Å, 8 Pt at 2.68–2.84 Å
   Pt: 4 Al at 2.58–2.82 Å, 8 Pt at 2.75–2.82 Å
   Pt: 6 Al at 2.65–2.71 Å, 6 Pt at 2.74–2.78 Å
   Pt: 6 Al at 2.50–2.93 Å, 7 Pt at 2.78–3.12 Å

---

## Crystal structures of Pt3Al (±0.6 kcal/mol)

1) Pm-3m, 57.7 Å³ per formula unit, relative energy 0.8 kcal/mol; a = 3.864 Å
   Al (0.500, 0.500, 0.500): 12 Pt at 2.73 Å
   Pt (0.500, 0.000, 0.000): 4 Al at 2.73 Å, 8 Pt at 2.73 Å

2) P4/mbm, 57.8 Å³ per formula unit, relative energy 0.0 kcal/mol; a = 5.429 Å, c = 7.842 Å
   Al (0.000, 0.500, 0.235): 12 Pt at 2.54–3.16 Å
   Pt (0.745, 0.245, 0.000): 4 Al at 2.63–2.69 Å, 8 Pt at 2.71–2.77 Å
   Pt (0.500, 0.500, 0.254): 4 Al at 2.72 Å, 8 Pt at 2.76 Å
   Pt (0.190, 0.690, 0.500): 4 Al at 2.54–3.16 Å, 9 Pt at 2.76–2.92 Å

---

## Crystal structures of PtAl (±0.3 kcal/mol)

1) Pm-3m, 28.4 Å³ per formula unit, energy above the lowest 6.3 kcal/mol; a = 3.053 Å
   Al (0.000, 0.000, 0.000): 8 Pt at 2.64 Å
   Pt (0.500, 0.500, 0.500): 8 Al at 2.64 Å, 6 Pt at 3.05 Å
2) P2_13, 28.6 Å³ per formula unit, energy above the lowest 0.0 kcal/mol; a = 4.855 Å
   Al (0.844, 0.844, 0.844): 7 Pt at 2.59–2.61 Å, 6 Al at 3.00 Å
   Pt (0.153, 0.153, 0.153): 7 Al at 2.59–2.61 Å, 6 Pt at 3.00 Å

---

## Relaxed crystal structures (±0.05 eV/atom)

### Ca2Pt2Al
Space group C2/c (No. 15), 20 atoms in the conventional cell
Cell: a = 9.798 Å, b = 5.718 Å, c = 7.701 Å, β = 102.07 °
Ca ×8 at 0.3504 0.1317 0.8516
Al ×4 at 0.5000 0.6096 0.7500
Pt ×8 at 0.6295 0.6339 0.5041
Volume 105.5 Å³ per formula unit, formation energy −0.925 eV/atom

### MgTi
Space group Pmmn (No. 59), 16 atoms in the conventional cell, origin choice 2
Cell: a = 4.866 Å, b = 5.944 Å, c = 10.739 Å
Mg ×2 at 0.7500 0.7500 0.3365
Mg ×2 at 0.7500 0.7500 0.8204
Mg ×4 at 0.7500 0.5006 0.0825
Ti ×4 at 0.7500 0.4909 0.5731
Ti ×2 at 0.7500 0.2500 0.3406
Ti ×2 at 0.7500 0.2500 0.8085
Volume 38.8 Å³ per formula unit, formation energy 0.144 eV/atom

### Bi4V2O11
Space group Cm (No. 8), 34 atoms in the conventional cell
Cell: a = 5.612 Å, b = 15.128 Å, c = 5.564 Å, β = 91.66 °
V ×2 at 0.0021 0.5000 0.4705
V ×2 at 0.5686 0.5000 0.0410
Bi ×4 at 0.0657 0.6752 0.0020
Bi ×4 at 0.4969 0.6622 0.5222
O ×4 at 0.2985 0.7528 0.7512
O ×4 at 0.8126 0.7504 0.2346
O ×2 at 0.7737 0.5000 0.6469
O ×2 at 0.8748 0.5000 0.1677
O ×4 at 0.9872 0.9015 0.9117
O ×2 at 0.4121 0.5000 0.2880
O ×4 at 0.1268 0.6030 0.5301
Volume 236.1 Å³ per formula unit, formation energy −1.732 eV/atom

### TlSn
Space group P4/mmm (No. 123), 2 atoms in the conventional cell
Cell: a = 3.237 Å, c = 5.193 Å
Tl ×1 at 0.5000 0.5000 0.0000
Sn ×1 at 0.0000 0.0000 0.5000
Volume 54.4 Å³ per formula unit, formation energy 0.060 eV/atom

### NaSbTe2
Space group Pm (No. 6), 4 atoms in the conventional cell
Cell: a = 4.533 Å, b = 4.310 Å, c = 6.448 Å, β = 94.20 °
Na ×1 at 0.0193 0.0000 0.9840
Sb ×1 at 0.4438 0.5000 0.5575
Te ×1 at 0.0170 0.0000 0.4779
Te ×1 at 0.5199 0.5000 0.9806
Volume 125.6 Å³ per formula unit, formation energy −0.489 eV/atom

### CdCu3InSe4
Space group P-43m (No. 215), 9 atoms in the conventional cell
Cell: a = 5.906 Å
Cd ×1 at 0.5000 0.5000 0.5000
In ×1 at 0.0000 0.0000 0.0000
Cu ×3 at 0.0000 0.5000 0.0000
Se ×4 at 0.2479 0.2479 0.2479
Volume 206.0 Å³ per formula unit, formation energy −0.271 eV/atom

### MgPr2Ge2
Space group P4/mbm (No. 127), 10 atoms in the conventional cell
Cell: a = 7.430 Å, c = 4.370 Å
Pr ×4 at 0.8222 0.3222 0.5000
Mg ×2 at 0.5000 0.5000 0.0000
Ge ×4 at 0.6210 0.1210 0.0000
Volume 120.6 Å³ per formula unit, formation energy −0.866 eV/atom

### LiBa2Mn2P4O14
Space group P1 (No. 1), 23 atoms in the conventional cell
Cell: a = 5.180 Å, b = 7.602 Å, c = 8.932 Å, α = 113.20 °, β = 92.39 °, γ = 92.32 °
Ba ×1 at 0.1977 0.2820 0.2858
Ba ×1 at 0.7662 0.7481 0.7147
Li ×1 at 0.2105 0.8677 0.0019
Mn ×1 at 0.2459 0.8776 0.4152
Mn ×1 at 0.7154 0.1493 0.5749
P ×1 at 0.7210 0.5696 0.3015
P ×1 at 0.2504 0.4480 0.7131
P ×1 at 0.7140 0.8686 0.1836
P ×1 at 0.2802 0.1272 0.8041
O ×1 at 0.5591 0.0877 0.7608
O ×1 at 0.4276 0.9100 0.1956
O ×1 at 0.8377 0.8800 0.0391
O ×1 at 0.2118 0.0957 0.9531
O ×1 at 0.0916 0.0153 0.6553
O ×1 at 0.8780 0.9902 0.3424
O ×1 at 0.7280 0.6484 0.1594
O ×1 at 0.2475 0.3515 0.8437
O ×1 at 0.0061 0.3779 0.6017
O ×1 at 0.9753 0.6402 0.4034
O ×1 at 0.4905 0.3927 0.6169
O ×1 at 0.4922 0.6547 0.4028
O ×1 at 0.2602 0.6627 0.8090
O ×1 at 0.6929 0.3549 0.2221
Volume 322.4 Å³ per formula unit, formation energy −2.704 eV/atom

---

## Crystal structures of Mg16PtAl12 (±7 meV/atom)

A) R3m, 562.1 Å³ per formula unit, energy above the lowest 22 meV/atom; a = 14.516 Å, c = 9.241 Å
   Mg: 5 to 9 Al at 2.85–3.20 Å, 0 to 1 Pt at 2.59–2.91 Å, 3 to 7 Mg at 2.95–3.46 Å
   Al: 3 Al at 2.63–2.78 Å, 7 to 8 Mg at 2.85–3.20 Å, 0 to 1 Pt at 2.76 Å
   Pt: 4 Mg at 2.59–2.91 Å, 6 Al at 2.76 Å

B) Cm, 562.4 Å³ per formula unit, energy above the lowest 0 meV/atom; a = 10.425 Å, b = 14.538 Å, c = 8.977 Å, β = 124.2 °
   Mg: 5 to 10 Al at 2.82–3.27 Å, 4 to 7 Mg at 2.96–3.44 Å, 0 to 1 Pt at 2.75–3.16 Å
   Al: 0 to 1 Pt at 2.57–2.60 Å, 3 Al at 2.65–2.75 Å, 7 to 8 Mg at 2.82–3.27 Å
   Pt: 3 Al at 2.57–2.60 Å, 8 Mg at 2.75–3.16 Å

---

## Crystal structures of Pt3As

1) Pm-3m, 61.2 Å³ per formula unit, relative energy 200 meV/atom; a = 3.941 Å
   As (0.500, 0.500, 0.500): 12 Pt at 2.79 Å
   Pt (0.500, 0.000, 0.000): 4 As at 2.79 Å, 8 Pt at 2.79 Å
2) P-1, 63.1 Å³ per formula unit, relative energy 0 meV/atom; a = 5.325 Å, b = 5.363 Å, c = 5.725 Å, α = 64.4 °, β = 87.2 °, γ = 61.0 °
   As (0.302, 0.124, 0.216): 8 Pt at 2.40–3.02 Å
   Pt (0.234, 0.917, 0.719): 3 As at 2.41–2.96 Å, 7 Pt at 2.71–3.13 Å
   Pt (0.681, 0.346, 0.748): 2 As at 2.40–2.98 Å, 7 Pt at 2.69–2.84 Å
   Pt (0.131, 0.456, 0.737): 3 As at 2.43–3.02 Å, 8 Pt at 2.69–3.37 Å